Relaxed crystal structure (computed, from a machine-learned potential, ±0.7 kcal/mol per atom)

### Na4Cr2C4AsO16
Space group Fdd2 (No. 43), 216 atoms in the conventional cell
Cell: a = 13.559 Å, b = 13.894 Å, c = 13.801 Å
Na ×8 at 0.5000 0.5000 0.3439; neighbours 6 O at 2.32–2.49 Å
Na ×16 at 0.2129 0.4988 0.6203; neighbours 6 O at 2.26–2.53 Å
Na ×8 at 0.0000 0.5000 0.4073; neighbours 6 O at 2.28–2.46 Å
Cr ×16 at 0.8744 0.1254 0.4995; neighbours 6 O at 1.96–1.99 Å
As ×8 at 0.2500 0.2500 0.3903; neighbours 4 O at 1.65–1.71 Å
C ×16 at 0.6620 0.3363 0.2884; neighbours 3 O at 1.28–1.29 Å
C ×16 at 0.6608 0.1640 0.4601; neighbours 3 O at 1.27–1.30 Å
O ×16 at 0.6465 0.3936 0.3590; neighbours 1 C at 1.28 Å, 1 Cr at 1.98 Å, 1 Na at 2.49 Å
O ×16 at 0.3050 0.3147 0.2994; neighbours 1 As at 1.71 Å, 2 Na at 2.28–2.51 Å
O ×16 at 0.6052 0.2642 0.2739; neighbours 1 C at 1.28 Å, 1 Cr at 1.99 Å, 1 Na at 2.35 Å
O ×16 at 0.4828 0.3973 0.4779; neighbours 1 C at 1.29 Å, 1 Cr at 1.98 Å, 2 Na at 2.35–2.53 Å
O ×16 at 0.1661 0.3041 0.4579; neighbours 1 As at 1.65 Å, 2 Na at 2.26–2.32 Å
O ×16 at 0.9813 0.6034 0.2709; neighbours 1 C at 1.30 Å, 1 Cr at 1.98 Å, 2 Na at 2.38–2.48 Å
O ×16 at 0.6056 0.2373 0.4722; neighbours 1 C at 1.27 Å, 1 Cr at 1.96 Å, 1 Na at 2.40 Å
O ×16 at 0.1445 0.6053 0.3905; neighbours 1 C at 1.28 Å, 1 Cr at 1.98 Å, 1 Na at 2.46 Å
Volume 325.0 Å³ per formula unit, formation energy -1076 kcal/mol